# Crystal structures (computed, ±0.04 eV per atom)

### PtNS2O9
Space group P-1 (No. 2), 26 atoms in the conventional cell
Cell: a = 6.622 Å, b = 7.398 Å, c = 8.395 Å, α = 68.64 °, β = 80.16 °, γ = 70.92 °
Pt ×2 at 0.6598 0.8807 0.9493; neighbours 5 O at 1.99–2.02 Å, 1 Pt at 2.52 Å
S ×2 at 0.6740 0.8698 0.3172; neighbours 4 O at 1.40–1.62 Å
S ×2 at 0.7152 0.2927 0.8991; neighbours 4 O at 1.42–1.55 Å
N ×2 at 0.5821 0.2855 0.4634; neighbours 1 O at 1.35 Å
O ×2 at 0.4859 0.0523 0.2639; neighbours 1 S at 1.49 Å, 1 Pt at 2.00 Å
O ×2 at 0.7937 0.8098 0.1695; neighbours 1 S at 1.48 Å, 1 Pt at 2.01 Å
O ×2 at 0.5695 0.6848 0.4116; neighbours 1 N at 1.35 Å, 1 S at 1.62 Å
O ×2 at 0.8005 0.8799 0.4294; neighbours 1 S at 1.40 Å
O ×2 at 0.7620 0.4632 0.7681; neighbours 1 S at 1.42 Å
O ×2 at 0.8118 0.2211 0.0600; neighbours 1 S at 1.44 Å
O ×2 at 0.7755 0.1172 0.8253; neighbours 1 S at 1.55 Å, 1 Pt at 2.00 Å
O ×2 at 0.4687 0.3461 0.9295; neighbours 1 S at 1.55 Å, 1 Pt at 1.99 Å
O ×2 at 0.9154 0.6816 0.8756; neighbours 1 Pt at 2.02 Å
Volume 180.7 Å³ per formula unit, formation energy -5.57 eV per formula unit

---

### PtN4S2O8
Space group P1 (No. 1), 15 atoms in the conventional cell
Cell: a = 5.533 Å, b = 6.826 Å, c = 6.996 Å, α = 65.43 °, β = 71.69 °, γ = 76.13 °
Pt ×1 at 0.9569 0.9600 0.0220; neighbours 2 N at 1.86–2.24 Å, 2 O at 2.01–2.03 Å
S ×1 at 0.5022 0.7622 0.8067; neighbours 4 O at 1.42–1.63 Å
S ×1 at 0.4696 0.0302 0.3749; neighbours 4 O at 1.42–1.63 Å
N ×1 at 0.0537 0.7467 0.2663; neighbours 1 Pt at 1.86 Å
N ×1 at 0.7666 0.3541 0.5980; neighbours 1 N at 1.10 Å
N ×1 at 0.8300 0.2174 0.7327; neighbours 1 N at 1.10 Å, 1 Pt at 2.24 Å
N ×1 at 0.0891 0.2428 0.0317; neighbours 1 O at 1.11 Å
O ×1 at 0.4068 0.5595 0.9365; neighbours 1 S at 1.42 Å
O ×1 at 0.9421 0.3750 0.0624; neighbours 1 N at 1.11 Å
O ×1 at 0.6179 0.1621 0.3928; neighbours 1 S at 1.42 Å
O ×1 at 0.4978 0.7922 0.5647; neighbours 2 S at 1.63 Å
O ×1 at 0.3247 0.9542 0.8422; neighbours 1 S at 1.50 Å, 1 Pt at 2.03 Å
O ×1 at 0.5833 0.9697 0.1784; neighbours 1 S at 1.50 Å, 1 Pt at 2.01 Å
O ×1 at 0.7578 0.7802 0.7966; neighbours 1 S at 1.43 Å
O ×1 at 0.2016 0.0937 0.3942; neighbours 1 S at 1.42 Å
Volume 226.3 Å³ per formula unit, formation energy -6.75 eV per formula unit

---

### PtN4SO4
Space group P1 (No. 1), 20 atoms in the conventional cell
Cell: a = 7.268 Å, b = 7.472 Å, c = 7.689 Å, α = 116.11 °, β = 93.22 °, γ = 113.76 °
Pt ×1 at 0.1287 0.0720 0.5126; neighbours 1 N at 1.68 Å, 2 O at 2.12 Å
Pt ×1 at 0.0578 0.9375 0.7943; neighbours 3 N at 1.96–2.02 Å
S ×1 at 0.5764 0.4405 0.3860; neighbours 4 O at 1.42–1.81 Å
S ×1 at 0.5495 0.2097 0.6168; neighbours 4 O at 1.41–1.53 Å
N ×1 at 0.6252 0.9291 0.0257; neighbours 1 N at 1.10 Å
N ×1 at 0.0632 0.3861 0.0875; neighbours 1 N at 1.10 Å
N ×1 at 0.1082 0.6847 0.6234; neighbours 1 N at 1.10 Å, 1 Pt at 1.96 Å
N ×1 at 0.0049 0.8515 0.0081; neighbours 1 O at 1.15 Å, 1 Pt at 2.02 Å
N ×1 at 0.8767 0.9911 0.4200; neighbours 1 Pt at 1.68 Å
N ×1 at 0.4555 0.8289 0.9946; neighbours 1 N at 1.10 Å
N ×1 at 0.1404 0.5453 0.5310; neighbours 1 N at 1.10 Å
N ×1 at 0.0527 0.2232 0.9798; neighbours 1 N at 1.10 Å, 1 Pt at 2.00 Å
O ×1 at 0.0031 0.6872 0.9840; neighbours 1 N at 1.15 Å
O ×1 at 0.3614 0.2669 0.2894; neighbours 1 S at 1.44 Å
O ×1 at 0.6895 0.1990 0.7421; neighbours 1 S at 1.41 Å
O ×1 at 0.3721 0.9852 0.4568; neighbours 1 S at 1.50 Å, 1 Pt at 2.12 Å
O ×1 at 0.7144 0.4492 0.2622; neighbours 1 S at 1.42 Å
O ×1 at 0.6123 0.6515 0.5526; neighbours 1 S at 1.43 Å
O ×1 at 0.6770 0.3317 0.5141; neighbours 2 S at 1.53–1.81 Å
O ×1 at 0.4307 0.3299 0.7188; neighbours 1 S at 1.50 Å, 1 Pt at 2.13 Å
Volume 164.5 Å³ per formula unit, formation energy -2.57 eV per formula unit

---

### PtTc2N4O8
Space group P-1 (No. 2), 15 atoms in the conventional cell
Cell: a = 4.170 Å, b = 5.091 Å, c = 9.365 Å, α = 91.46 °, β = 97.30 °, γ = 108.73 °
Tc ×2 at 0.8281 0.5682 0.3601; neighbours 5 O at 1.66–2.00 Å
Pt ×1 at 0.0000 0.0000 0.0000; neighbours 4 N at 2.06 Å
N ×2 at 0.7606 0.2404 0.0983; neighbours 1 N at 1.30 Å, 1 O at 1.32 Å, 1 Pt at 2.07 Å
N ×2 at 0.5423 0.8467 0.8639; neighbours 1 N at 1.30 Å, 1 O at 1.31 Å, 1 Pt at 2.06 Å
O ×2 at 0.4340 0.2461 0.2642; neighbours 1 N at 1.31 Å, 1 Tc at 2.00 Å
O ×2 at 0.9829 0.4478 0.1830; neighbours 1 N at 1.32 Å, 1 Tc at 2.00 Å
O ×2 at 0.7402 0.4153 0.5434; neighbours 2 Tc at 1.88–1.93 Å
O ×2 at 0.8104 0.8865 0.3412; neighbours 1 Tc at 1.66 Å
Volume 186.3 Å³ per formula unit, formation energy -4.81 eV per formula unit

---

### PtTc2N4O8
Space group Cm (No. 8), 30 atoms in the conventional cell
Cell: a = 14.972 Å, b = 3.725 Å, c = 7.076 Å, β = 100.00 °
Tc ×2 at 0.1182 0.0000 0.6182; neighbours 4 O at 1.68–2.04 Å, 3 N at 2.13–2.32 Å
Tc ×2 at 0.3622 0.5000 0.3623; neighbours 5 O at 1.67–2.16 Å, 1 N at 2.12 Å
Pt ×2 at 0.0197 0.0000 0.0176; neighbours 4 N at 1.93–2.03 Å
N ×2 at 0.0695 0.0000 0.2885; neighbours 1 O at 1.31 Å, 1 Pt at 1.93 Å, 1 Tc at 2.32 Å
N ×2 at 0.4858 0.5000 0.7407; neighbours 1 O at 1.26 Å, 1 Pt at 1.94 Å, 1 Tc at 2.30 Å
N ×2 at 0.3925 0.5000 0.0807; neighbours 1 O at 1.19 Å, 1 Pt at 2.03 Å, 1 Tc at 2.12 Å
N ×2 at 0.1387 0.0000 0.9233; neighbours 1 O at 1.19 Å, 1 Pt at 2.01 Å, 1 Tc at 2.13 Å
O ×2 at 0.2111 0.0000 0.0223; neighbours 1 N at 1.19 Å
O ×2 at 0.3280 0.5000 0.9556; neighbours 1 N at 1.19 Å
O ×2 at 0.0087 0.0000 0.4006; neighbours 1 N at 1.31 Å, 2 Tc at 2.04–2.16 Å
O ×2 at 0.4060 0.5000 0.6483; neighbours 1 N at 1.26 Å, 1 Tc at 2.02 Å
O ×2 at 0.2320 0.0000 0.6416; neighbours 1 Tc at 1.68 Å
O ×2 at 0.2491 0.5000 0.3232; neighbours 1 Tc at 1.67 Å
O ×2 at 0.1011 0.5000 0.6134; neighbours 2 Tc at 1.88 Å
O ×2 at 0.3815 0.0000 0.3636; neighbours 2 Tc at 1.88 Å
Volume 194.3 Å³ per formula unit, formation energy -2.67 eV per formula unit

---

### PuN2O11
Space group P1 (No. 1), 28 atoms in the conventional cell
Cell: a = 6.980 Å, b = 7.265 Å, c = 9.665 Å, α = 77.93 °, β = 84.50 °, γ = 71.77 °
Pu ×1 at 0.5038 0.5213 0.4972; neighbours 6 O at 1.78–2.53 Å
Pu ×1 at 0.5166 0.0135 0.9802; neighbours 7 O at 1.78–2.61 Å
N ×1 at 0.8137 0.1339 0.3837; neighbours 3 O at 1.23–1.25 Å
N ×1 at 0.1816 0.9136 0.6175; neighbours 3 O at 1.23 Å
N ×1 at 0.8076 0.2005 0.0325; neighbours 3 O at 1.20–1.28 Å
N ×1 at 0.1630 0.7546 0.9955; neighbours 3 O at 1.23–1.24 Å
O ×1 at 0.6099 0.3496 0.6516; neighbours 1 Pu at 1.78 Å
O ×1 at 0.4261 0.6699 0.3282; neighbours 1 Pu at 1.79 Å
O ×1 at 0.6743 0.0645 0.4340; neighbours 1 N at 1.25 Å
O ×1 at 0.3134 0.9958 0.5750; neighbours 1 N at 1.24 Å
O ×1 at 0.9692 0.0131 0.3483; neighbours 1 N at 1.23 Å
O ×1 at 0.0192 0.0218 0.6567; neighbours 1 N at 1.24 Å
O ×1 at 0.7968 0.3097 0.3716; neighbours 1 N at 1.23 Å, 1 Pu at 2.52 Å
O ×1 at 0.2093 0.7370 0.6209; neighbours 1 N at 1.23 Å, 1 Pu at 2.53 Å
O ×1 at 0.6577 0.6699 0.5157; neighbours 1 Pu at 1.79 Å
O ×1 at 0.3227 0.3949 0.4930; neighbours 1 Pu at 1.79 Å
O ×1 at 0.6824 0.7932 0.0756; neighbours 1 Pu at 1.78 Å
O ×1 at 0.3784 0.2536 0.8921; neighbours 1 Pu at 1.78 Å
O ×1 at 0.8236 0.1158 0.9269; neighbours 1 N at 1.28 Å, 1 Pu at 2.46 Å
O ×1 at 0.1076 0.7879 0.1152; neighbours 1 N at 1.23 Å
O ×1 at 0.9277 0.2788 0.0534; neighbours 1 N at 1.20 Å
O ×1 at 0.0784 0.6498 0.9537; neighbours 1 N at 1.24 Å
O ×1 at 0.6539 0.1940 0.1144; neighbours 1 N at 1.28 Å, 1 Pu at 2.46 Å
O ×1 at 0.2901 0.8171 0.9206; neighbours 1 N at 1.23 Å, 1 Pu at 2.61 Å
O ×1 at 0.6158 0.9445 0.8139; neighbours 1 Pu at 1.79 Å
O ×1 at 0.3521 0.0392 0.1337; neighbours 1 Pu at 1.79 Å
O ×1 at 0.2161 0.3652 0.2371
O ×1 at 0.8890 0.4973 0.7617
Volume 227.5 Å³ per formula unit, formation energy -4.97 eV per formula unit

---

### Rb8N3O
Space group R-3m (No. 166), 36 atoms in the conventional cell
Cell: a = 10.317 Å, c = 10.916 Å
Rb ×18 at 0.1595 0.3190 0.5877; neighbours 3 N at 2.68–3.19 Å, 1 O at 3.01 Å
Rb ×6 at 0.0000 0.0000 0.2384; neighbours 1 O at 2.86 Å, 3 N at 3.08 Å
N ×9 at 0.6667 0.8333 0.8333; neighbours 8 Rb at 2.68–3.19 Å
O ×3 at 0.0000 0.0000 0.5000; neighbours 8 Rb at 2.86–3.01 Å
Volume 335.3 Å³ per formula unit, formation energy 3.05 eV per formula unit

---

### Rb5NO5
Space group P1 (No. 1), 11 atoms in the conventional cell
Cell: a = 3.824 Å, b = 5.231 Å, c = 12.154 Å, α = 88.87 °, β = 89.02 °, γ = 73.46 °
Rb ×1 at 0.1226 0.6888 0.9777; neighbours 4 O at 2.66–3.24 Å
Rb ×1 at 0.8475 0.2085 0.7980; neighbours 4 O at 2.82–3.10 Å
Rb ×1 at 0.1129 0.7049 0.6114; neighbours 5 O at 2.70–3.54 Å
Rb ×1 at 0.8607 0.1974 0.1371; neighbours 7 O at 2.72–3.52 Å
Rb ×1 at 0.8453 0.2235 0.4608; neighbours 8 O at 2.74–3.73 Å
N ×1 at 0.4570 0.8239 0.2866; neighbours 2 O at 1.20–1.37 Å
O ×1 at 0.3039 0.6480 0.2376; neighbours 1 N at 1.37 Å, 1 O at 1.39 Å, 5 Rb at 2.96–3.73 Å
O ×1 at 0.2680 0.4358 0.3029; neighbours 1 O at 1.39 Å, 4 Rb at 2.89–3.06 Å
O ×1 at 0.5323 0.7774 0.3820; neighbours 1 N at 1.20 Å, 5 Rb at 2.95–3.54 Å
O ×1 at 0.4180 0.1093 0.6270; neighbours 7 Rb at 2.70–3.00 Å
O ×1 at 0.4378 0.0814 0.9788; neighbours 7 Rb at 2.66–3.10 Å
Volume 233.0 Å³ per formula unit, formation energy -8.99 eV per formula unit